Relaxed crystal structure (calculated, machine-learned potential, ±0.03 eV/atom)

AgCrZrS4
Space group P2/m (No. 10), 14 atoms in the conventional cell
Cell: a = 6.092 Å, b = 3.592 Å, c = 12.693 Å, β = 90.19 °
Zr ×2 at 0.9981 0.0000 0.2481; neighbours 6 S at 2.51–2.58 Å
Cr ×2 at 0.5250 0.5000 0.7452; neighbours 6 S at 2.43–2.48 Å
Ag ×1 at 0.5000 0.5000 0.0000; neighbours 6 S at 2.68–2.72 Å
Ag ×1 at 0.0000 0.0000 0.5000; neighbours 6 S at 2.66–2.78 Å
S ×2 at 0.1575 0.5000 0.1324; neighbours 1 Cr at 2.48 Å, 2 Zr at 2.52 Å, 1 Ag at 2.68 Å
S ×2 at 0.6675 0.0000 0.6359; neighbours 2 Cr at 2.43 Å, 1 Zr at 2.51 Å, 1 Ag at 2.66 Å
S ×2 at 0.6318 0.0000 0.1483; neighbours 2 Cr at 2.44 Å, 1 Zr at 2.56 Å, 2 Ag at 2.72 Å
S ×2 at 0.1934 0.5000 0.6387; neighbours 1 Cr at 2.43 Å, 2 Zr at 2.58 Å, 2 Ag at 2.78 Å
Volume 138.9 Å³ per formula unit, formation energy −1.094 eV/atom